# Crystal structures of K3YCl6 (calculated, from a machine-learned potential, ±1.5 kcal/mol)

a) C2/c, 291.1 Å³ per formula unit, energy above the lowest 1.0 kcal/mol
   K: 7 to 8 Cl at 3.02–3.72 Å
   Y: 6 Cl at 2.60–2.65 Å
   Cl: 1 Y at 2.60–2.65 Å, 3 to 4 K at 3.02–3.72 Å
b) P2_1/c, 289.6 Å³ per formula unit, energy above the lowest 0.0 kcal/mol
   K: 8 Cl at 2.96–3.97 Å
   Y: 6 Cl at 2.59–2.67 Å
   Cl: 1 Y at 2.59–2.67 Å, 4 K at 2.96–3.97 Å
c) Fm-3m, 331.4 Å³ per formula unit, energy above the lowest 22.6 kcal/mol
   K: 6 to 12 Cl at 2.89–3.89 Å
   Y: 6 Cl at 2.60 Å
   Cl: 1 Y at 2.60 Å, 5 K at 2.89–3.89 Å